# Polymorphs of K2SO3 (computed, ±7 meV/atom)

A) P-3m1, 104.0 Å³ per formula unit, relative energy 0 meV/atom; a = 5.908 Å, c = 6.879 Å
   K (0.333, 0.667, 0.673): 9 O at 3.00–3.12 Å
   K (0.000, 0.000, 0.500): 6 O at 2.58 Å
   K (0.000, 0.000, 0.000): 6 O at 2.73 Å
   S (0.333, 0.667, 0.178): 3 O at 1.52 Å
   O (0.394, 0.197, 0.733): 1 S at 1.52 Å, 5 K at 2.58–3.12 Å

B) Cc, 138.7 Å³ per formula unit, relative energy 734 meV/atom; a = 7.672 Å, b = 11.358 Å, c = 6.366 Å, β = 91.0 °
   K (0.990, 0.932, 0.473): 6 O at 2.61–2.96 Å
   K (0.973, 0.598, 0.972): 5 O at 2.59–2.90 Å
   S (0.205, 0.665, 0.466): 2 O at 1.50 Å
   O (0.874, 0.829, 0.850): 1 S at 1.50 Å, 3 K at 2.83–2.96 Å
   O (0.743, 0.512, 0.713): 4 K at 2.59–2.67 Å
   O (0.215, 0.575, 0.642): 1 S at 1.51 Å, 4 K at 2.84–2.96 Å